# Coordination of Tl by Br alone, 167 crystal sites (computed, from a machine-learned potential)

neighbours: 4, 5, 6, 7, 8, 9, other
share: 6%, 3%, 49%, 7%, 29%, 4%, 2%

# Coordination of Tl by Cl alone, 193 crystal sites

| neighbours | share |
| --- | --- |
| 6 | 51% |
| 8 | 19% |
| 12 | 8% |
| 7 | 7% |
| 5 | 4% |
| 9 | 4% |
| 10 | 4% |
| 4 | 3% |
| other | 2% |

# Coordination of Tl by I alone, 104 crystal sites

neighbours: 6, 8, 7, 9, 4, other
share: 41%, 38%, 10%, 5%, 3%, 4%